## Crystal structures (calculated, ±0.07 eV per atom)

### MgSm2IrO6
Space group P2_1/c (No. 14), 20 atoms in the conventional cell
Cell: a = 5.366 Å, b = 5.688 Å, c = 9.335 Å, β = 124.78 °
Sm ×4 at 0.7318 0.9309 0.2510; neighbours 9 O at 2.29–3.21 Å
Mg ×2 at 0.0000 0.5000 0.5000; neighbours 6 O at 2.02–2.07 Å
Ir ×2 at 0.5000 0.0000 0.5000; neighbours 6 O at 2.00–2.04 Å
O ×4 at 0.7542 0.1967 0.4463; neighbours 1 Ir at 2.04 Å, 1 Mg at 2.05 Å, 3 Sm at 2.32–2.69 Å
O ×4 at 0.6331 0.7007 0.4460; neighbours 1 Ir at 2.02 Å, 1 Mg at 2.07 Å, 3 Sm at 2.34–2.69 Å
O ×4 at 0.1453 0.0351 0.2518; neighbours 1 Ir at 2.00 Å, 1 Mg at 2.02 Å, 3 Sm at 2.29–3.21 Å
Volume 117.0 Å³ per formula unit, formation energy -28.09 eV per formula unit

### Na3NO2
Space group C2 (No. 5), 24 atoms in the conventional cell
Cell: a = 8.921 Å, b = 8.795 Å, c = 6.069 Å, β = 132.80 °
Na ×2 at 0.5000 0.7996 0.5000; neighbours 4 O at 2.24–2.56 Å
Na ×4 at 0.8138 0.0020 0.0596; neighbours 3 O at 2.22–2.92 Å
Na ×2 at 0.0000 0.7227 0.5000; neighbours 4 O at 2.28–2.53 Å
Na ×2 at 0.5000 0.8026 0.0000; neighbours 4 O at 2.24–2.55 Å
Na ×2 at 0.0000 0.7203 0.0000; neighbours 4 O at 2.28–2.53 Å
N ×4 at 0.8127 0.9613 0.5647; neighbours 1 O at 1.26 Å
O ×4 at 0.7426 0.7511 0.9924; neighbours 6 Na at 2.22–2.28 Å
O ×4 at 0.8677 0.5129 0.6157; neighbours 1 N at 1.26 Å, 5 Na at 2.53–2.92 Å
Volume 87.4 Å³ per formula unit, formation energy -5.30 eV per formula unit

### CePu
Space group R-3m (No. 166), 6 atoms in the conventional cell
Cell: a = 3.406 Å, c = 16.592 Å
Ce ×3 at 0.0000 0.0000 0.0000; neighbours 12 Pu at 3.39–4.81 Å, 6 Ce at 3.41 Å
Pu ×3 at 0.6667 0.3333 0.8333; neighbours 12 Ce at 3.39–4.81 Å, 6 Pu at 3.41 Å
Volume 55.6 Å³ per formula unit, formation energy 0.05 eV per formula unit

### Zn2TaNb2O8
Space group P-1 (No. 2), 26 atoms in the conventional cell
Cell: a = 5.188 Å, b = 5.885 Å, c = 9.878 Å, α = 103.48 °, β = 92.34 °, γ = 91.67 °
Ta ×2 at 0.7556 0.6541 0.9900; neighbours 6 O at 1.91–2.12 Å
Nb ×2 at 0.7031 0.2372 0.2430; neighbours 6 O at 1.99–2.16 Å, 1 Nb at 2.63 Å
Nb ×2 at 0.7307 0.0117 0.7688; neighbours 6 O at 1.96–2.21 Å, 1 Nb at 2.63 Å
Zn ×2 at 0.7826 0.4278 0.5647; neighbours 4 O at 1.93–2.06 Å
Zn ×2 at 0.7365 0.8539 0.4471; neighbours 5 O at 1.95–2.32 Å
O ×2 at 0.0527 0.1923 0.1295; neighbours 1 Ta at 1.93 Å, 2 Nb at 2.06–2.16 Å
O ×2 at 0.4030 0.0931 0.8883; neighbours 1 Ta at 1.91 Å, 2 Nb at 2.11 Å
O ×2 at 0.5840 0.4477 0.1137; neighbours 2 Ta at 2.00–2.12 Å, 1 Nb at 2.07 Å
O ×2 at 0.9101 0.3329 0.8961; neighbours 2 Ta at 2.02–2.10 Å, 1 Nb at 2.17 Å
O ×2 at 0.4069 0.2909 0.3684; neighbours 2 Zn at 1.94–2.32 Å, 2 Nb at 2.00–2.06 Å
O ×2 at 0.0787 0.9347 0.6473; neighbours 1 Zn at 1.97 Å, 2 Nb at 1.99–2.21 Å
O ×2 at 0.3669 0.8423 0.3835; neighbours 3 Zn at 1.93–2.24 Å, 1 Nb at 1.96 Å
O ×2 at 0.1495 0.4643 0.6157; neighbours 3 Zn at 1.94–2.06 Å, 1 Nb at 2.08 Å
Volume 146.4 Å³ per formula unit, formation energy -31.90 eV per formula unit